# Crystal structures (computed, machine-learned potential, ±5 kJ/mol per atom)

Li4Sn3V3Sb2O16
Space group P1 (No. 1), 28 atoms in the conventional cell
Cell: a = 6.046 Å, b = 6.147 Å, c = 10.098 Å, α = 89.54 °, β = 89.84 °, γ = 60.87 °
Li ×1 at 0.3341 0.3353 0.8902; neighbours 4 O at 1.97–2.17 Å
Li ×1 at 0.0062 0.9884 0.9925; neighbours 4 O at 1.79–1.99 Å
Li ×1 at 0.0011 0.9904 0.4975; neighbours 4 O at 1.81–1.97 Å
Li ×1 at 0.6704 0.6641 0.3986; neighbours 4 O at 2.01–2.11 Å
V ×1 at 0.1721 0.6596 0.2185; neighbours 6 O at 1.95–2.12 Å
V ×1 at 0.3406 0.8317 0.7189; neighbours 6 O at 1.94–2.11 Å
V ×1 at 0.8400 0.8167 0.7135; neighbours 6 O at 1.81–2.08 Å
Sn ×1 at 0.1653 0.1717 0.2161; neighbours 6 O at 2.04–2.11 Å
Sn ×1 at 0.6646 0.1724 0.2163; neighbours 6 O at 2.04–2.11 Å
Sn ×1 at 0.8276 0.3323 0.7159; neighbours 6 O at 2.03–2.13 Å
Sb ×1 at 0.3370 0.3226 0.5031; neighbours 4 O at 2.10–2.44 Å
Sb ×1 at 0.6612 0.6843 0.9949; neighbours 6 O at 2.14–2.46 Å
O ×1 at 0.1644 0.1424 0.6018; neighbours 1 Li at 1.97 Å, 1 V at 2.04 Å, 1 Sb at 2.10 Å, 1 Sn at 2.13 Å
O ×1 at 0.4797 0.0399 0.3442; neighbours 1 Li at 2.09 Å, 2 Sn at 2.11 Å, 1 Sb at 2.22 Å
O ×1 at 0.3379 0.3285 0.1055; neighbours 2 Sn at 2.05 Å, 1 V at 2.12 Å, 1 Li at 2.17 Å
O ×1 at 0.0001 0.9986 0.3186; neighbours 1 Li at 1.81 Å, 2 Sn at 2.05 Å, 1 V at 2.09 Å
O ×1 at 0.9921 0.0029 0.8150; neighbours 1 Li at 1.79 Å, 1 Sn at 2.03 Å, 2 V at 2.06–2.08 Å
O ×1 at 0.6877 0.1423 0.6002; neighbours 1 Li at 1.95 Å, 1 V at 2.08 Å, 1 Sb at 2.10 Å, 1 Sn at 2.11 Å
O ×1 at 0.0222 0.4933 0.3217; neighbours 1 V at 1.96 Å, 1 Li at 2.01 Å, 1 Sn at 2.04 Å
O ×1 at 0.4858 0.4953 0.3210; neighbours 1 V at 1.95 Å, 1 Li at 2.02 Å, 1 Sn at 2.04 Å
O ×1 at 0.8522 0.2996 0.0974; neighbours 1 Li at 1.99 Å, 2 Sn at 2.04 Å, 1 Sb at 2.30 Å
O ×1 at 0.1243 0.7211 0.6169; neighbours 2 V at 1.81–2.03 Å, 1 Li at 1.88 Å, 1 Sb at 2.44 Å
O ×1 at 0.4966 0.5237 0.8209; neighbours 1 V at 1.94 Å, 1 Li at 1.97 Å, 1 Sn at 2.06 Å, 1 Sb at 2.46 Å
O ×1 at 0.9748 0.5197 0.8240; neighbours 1 V at 1.94 Å, 1 Li at 2.01 Å, 1 Sn at 2.08 Å, 1 Sb at 2.40 Å
O ×1 at 0.6791 0.6604 0.6077; neighbours 2 V at 1.99–2.11 Å, 1 Sn at 2.07 Å, 1 Li at 2.11 Å
O ×1 at 0.3082 0.8502 0.1062; neighbours 1 Li at 1.96 Å, 1 V at 2.06 Å, 1 Sn at 2.06 Å, 1 Sb at 2.18 Å
O ×1 at 0.5311 0.9649 0.8242; neighbours 2 V at 1.98–2.02 Å, 1 Li at 2.10 Å, 1 Sb at 2.28 Å
O ×1 at 0.8432 0.8477 0.1067; neighbours 1 Li at 1.96 Å, 1 Sn at 2.07 Å, 1 V at 2.08 Å, 1 Sb at 2.14 Å
Volume 327.8 Å³ per formula unit, formation energy -5583 kJ/mol

---

ErHg3
Space group P6_3/mmc (No. 194), 8 atoms in the conventional cell
Cell: a = 6.458 Å, c = 4.867 Å
Er ×2 at 0.3333 0.6667 0.7500; neighbours 12 Hg at 3.08–3.23 Å, 6 Er at 4.45 Å
Hg ×6 at 0.1652 0.3303 0.2500; neighbours 8 Hg at 3.06–3.26 Å, 4 Er at 3.08–3.23 Å
Volume 87.9 Å³ per formula unit, formation energy -193 kJ/mol
Same arrangement of atoms: PmPu3, NdSc3, NbRh3, AcSm3

---

# Sn3Sb polymorphs (±0.6 kcal/mol)

1) C222, 107.9 Å³ per formula unit, relative energy 0.0 kcal/mol; a = 3.145 Å, b = 8.284 Å, c = 8.283 Å
   Sn (0.000, 0.500, 0.000): 6 Sn at 3.02–3.15 Å
   Sn (0.750, 0.250, 0.247): 4 Sn at 3.02–3.15 Å, 2 Sb at 3.05 Å
   Sb (0.500, 0.500, 0.500): 4 Sn at 3.05 Å, 2 Sb at 3.15 Å
2) Pm-3m, 106.1 Å³ per formula unit, relative energy 7.7 kcal/mol; a = 4.733 Å
   Sn (0.000, 0.500, 0.500): 8 Sn at 3.35 Å, 4 Sb at 3.35 Å
   Sb (0.000, 0.000, 0.000): 12 Sn at 3.35 Å